## Crystal structures (computed, from a machine-learned potential, ±5 kJ/mol per atom)

NdCd6
Space group Immm (No. 71), 168 atoms in the conventional cell
Cell: a = 15.446 Å, b = 15.494 Å, c = 15.708 Å
Nd ×8 at 0.7009 0.5000 0.3079
Nd ×8 at 0.5000 0.8091 0.3030
Nd ×8 at 0.1852 0.7982 0.5000
Cd ×16 at 0.3393 0.1607 0.8361
Cd ×16 at 0.2953 0.1223 0.6568
Cd ×16 at 0.3872 0.6601 0.1992
Cd ×16 at 0.3404 0.6978 0.6168
Cd ×8 at 0.4048 0.0000 0.7403
Cd ×8 at 0.5000 0.7761 0.0902
Cd ×8 at 0.2377 0.5935 0.5000
Cd ×8 at 0.1512 0.0000 0.5950
Cd ×8 at 0.5000 0.5949 0.3485
Cd ×8 at 0.4022 0.8453 0.5000
Cd ×4 at 0.5000 0.0000 0.5876
Cd ×4 at 0.5000 0.5965 0.0000
Cd ×4 at 0.4042 0.5000 0.5000
Cd ×4 at 0.3075 0.0000 0.5000
Cd ×4 at 0.5000 0.5000 0.1935
Cd ×4 at 0.5000 0.6906 0.5000
Cd ×8 at 0.9104 0.5000 0.4140
Volume 156.6 Å³ per formula unit, formation energy -163 kJ/mol

NdCd3
Space group P6_3/mmc (No. 194), 8 atoms in the conventional cell
Cell: a = 6.680 Å, c = 4.935 Å
Nd ×2 at 0.6667 0.3333 0.2500
Cd ×6 at 0.8418 0.1582 0.7500
Volume 95.4 Å³ per formula unit, formation energy -125 kJ/mol